# Crystal structures (computed, machine-learned potential, ±5 kJ/mol per atom)

### CaTa2O6
Space group Fm-3m (No. 225), 36 atoms in the conventional cell
Cell: a = 7.841 Å
Ca ×4; neighbours 12 O at 2.77 Å
Ta ×8; neighbours 6 O at 1.96 Å
O ×24; neighbours 2 Ta at 1.96 Å, 2 Ca at 2.77 Å
Volume 120.5 Å³ per formula unit, formation energy -2749 kJ/mol
Same arrangement of atoms: NaW2O6

### Li2Mn4N3
Space group P2_1/c (No. 14), 18 atoms in the conventional cell
Cell: a = 7.556 Å, b = 4.706 Å, c = 5.409 Å, β = 95.27 °
Li ×4; neighbours 3 N at 2.00–2.02 Å
Mn ×4; neighbours 3 N at 1.95–2.03 Å, 2 Mn at 2.76 Å
Mn ×4; neighbours 3 N at 1.93–1.96 Å, 5 Mn at 2.63–2.80 Å
N ×4; neighbours 4 Mn at 1.93–1.98 Å, 2 Li at 2.00 Å
N ×2; neighbours 4 Mn at 1.95–2.03 Å, 2 Li at 2.02 Å
Volume 95.8 Å³ per formula unit, formation energy -329 kJ/mol

### CuV2P2O15
Space group P-1 (No. 2), 40 atoms in the conventional cell
Cell: a = 6.206 Å, b = 7.264 Å, c = 12.366 Å, α = 99.58 °, β = 90.10 °, γ = 102.44 °
V ×2; neighbours 6 O at 1.58–2.16 Å
V ×2; neighbours 5 O at 1.56–1.90 Å
Cu ×2; neighbours 4 O at 1.82–1.92 Å
P ×2; neighbours 4 O at 1.52 Å
P ×2; neighbours 4 O at 1.53 Å
O ×2; neighbours 1 O at 1.21 Å
O ×2; neighbours 1 V at 1.56 Å
O ×2; neighbours 1 P at 1.53 Å, 1 V at 1.90 Å
O ×2; neighbours 1 P at 1.53 Å, 1 V at 1.90 Å
O ×2; neighbours 1 V at 1.58 Å
O ×2; neighbours 1 P at 1.54 Å, 1 V at 1.88 Å
O ×2; neighbours 1 P at 1.54 Å, 1 V at 1.87 Å
O ×2; neighbours 1 O at 1.27 Å, 1 Cu at 1.87 Å
O ×2; neighbours 1 O at 1.27 Å, 1 Cu at 1.92 Å
O ×2; neighbours 2 Cu at 1.82 Å, 1 V at 2.16 Å
O ×2; neighbours 1 P at 1.52 Å, 1 V at 1.97 Å
O ×2; neighbours 1 P at 1.53 Å, 1 V at 1.94 Å
O ×2; neighbours 1 P at 1.54 Å, 1 V at 1.89 Å
O ×2; neighbours 1 P at 1.54 Å, 1 V at 1.88 Å
O ×2; neighbours 1 O at 1.21 Å
Volume 268.2 Å³ per formula unit, formation energy -3281 kJ/mol

### Dy4Si3S12
Space group P2_1/c (No. 14), 76 atoms in the conventional cell
Cell: a = 9.800 Å, b = 10.898 Å, c = 17.036 Å, β = 111.06 °
Dy ×4; neighbours 7 S at 2.68–3.23 Å
Dy ×4; neighbours 8 S at 2.75–3.27 Å
Dy ×4; neighbours 8 S at 2.78–2.96 Å
Dy ×4; neighbours 8 S at 2.76–3.08 Å
Si ×4; neighbours 4 S at 2.09–2.15 Å
Si ×4; neighbours 4 S at 2.06–2.13 Å
Si ×4; neighbours 4 S at 2.08–2.14 Å
S ×4; neighbours 1 Si at 2.13 Å, 3 Dy at 2.84–3.08 Å
S ×4; neighbours 1 Si at 2.06 Å, 2 Dy at 2.76–2.79 Å
S ×4; neighbours 1 Si at 2.08 Å, 2 Dy at 2.80–2.82 Å
S ×4; neighbours 1 Si at 2.11 Å, 3 Dy at 2.82–3.27 Å
S ×4; neighbours 1 Si at 2.13 Å, 3 Dy at 2.88–3.23 Å
S ×4; neighbours 1 Si at 2.14 Å, 3 Dy at 2.83–2.95 Å
S ×4; neighbours 1 Si at 2.08 Å, 2 Dy at 2.78–2.88 Å
S ×4; neighbours 1 Si at 2.12 Å, 3 Dy at 2.78–3.05 Å
S ×4; neighbours 1 Si at 2.15 Å, 3 Dy at 2.80–2.96 Å
S ×4; neighbours 1 Si at 2.09 Å, 2 Dy at 2.75–2.83 Å
S ×4; neighbours 1 Si at 2.13 Å, 3 Dy at 2.76–2.94 Å
S ×4; neighbours 1 Si at 2.10 Å, 2 Dy at 2.68–2.77 Å
Volume 424.5 Å³ per formula unit, formation energy -3043 kJ/mol

### Mg2Cr3InS8
Space group R-3m (No. 166), 42 atoms in the conventional cell
Cell: a = 7.215 Å, c = 18.024 Å
Mg ×6; neighbours 4 S at 2.41–2.46 Å
Cr ×9; neighbours 6 S at 2.42–2.44 Å
In ×3; neighbours 6 S at 2.57 Å
S ×6; neighbours 3 Cr at 2.44 Å, 1 Mg at 2.46 Å
S ×18; neighbours 1 Mg at 2.41 Å, 2 Cr at 2.42 Å, 1 In at 2.57 Å
Volume 270.9 Å³ per formula unit, formation energy -1513 kJ/mol
Same arrangement of atoms: Mg2MnFe3S8, Mg2Co3VS8, Mg2Sm3WS8, Mg2Al3WS8

### TaH2
Space group Fm-3m (No. 225), 12 atoms in the conventional cell
Cell: a = 4.499 Å
Ta ×4; neighbours 8 H at 1.95 Å
H ×8; neighbours 4 Ta at 1.95 Å
Volume 22.8 Å³ per formula unit, formation energy -32 kJ/mol
Same arrangement of atoms: NbH2, Na2Se, CoSi2, Li2Te

# Crystal structures (±0.05 eV per atom)

Na3VH6O7
Space group R3 (No. 146), 51 atoms in the conventional cell
Cell: a = 8.430 Å, c = 7.704 Å
Na ×9 at 0.4531 0.1007 0.9230
V ×3 at 0.6667 0.3333 0.3344
H ×9 at 0.5004 0.3699 0.6203
H ×9 at 0.3414 0.3469 0.7376
O ×3 at 0.6667 0.3333 0.1138
O ×9 at 0.2519 0.8025 0.7518
O ×9 at 0.4350 0.3102 0.7285
Volume 158.0 Å³ per formula unit, formation energy -28.84 eV per formula unit

---

Sm2CuGa3
Space group P3m1 (No. 156), 6 atoms in the conventional cell
Cell: a = 4.369 Å, c = 7.388 Å
Sm ×1 at 0.6667 0.3333 0.7349
Sm ×1 at 0.6667 0.3333 0.2613
Ga ×1 at 0.0000 0.0000 0.4811
Ga ×1 at 0.0000 0.0000 0.0398
Ga ×1 at 0.3333 0.6667 0.9566
Cu ×1 at 0.3333 0.6667 0.5263
Volume 122.1 Å³ per formula unit, formation energy -4.06 eV per formula unit
Same arrangement of atoms: Y2NiGa3, Nd2CuGa3

---

Li3Co2Mn5O12
Space group P1 (No. 1), 66 atoms in the conventional cell
Cell: a = 5.020 Å, b = 5.087 Å, c = 28.414 Å, α = 88.72 °, β = 89.53 °, γ = 60.65 °
Li: neighbours 6 O at 1.98–2.38 Å
Mn: neighbours 6 O at 1.88–2.35 Å
Co: neighbours 6 O at 1.85–2.26 Å
O: neighbours 2 to 3 Mn at 1.88–2.35 Å, 1 to 2 Li at 1.98–2.38 Å, 1 Co at 1.85–2.26 Å
Volume 210.7 Å³ per formula unit, formation energy -41.52 eV per formula unit